Reactions of MnBr2 with bromides of the alkali metals (calculated, ±1.2 kcal/mol)

element  reaction                   energy per formula unit of product (kcal/mol)  change in volume (%)
Li       2 LiBr + MnBr2 ⟶ Li2MnBr4  0                                              0.9
Rb       2 RbBr + MnBr2 ⟶ Rb2MnBr4  -2                                             -1.6
Cs       2 CsBr + MnBr2 ⟶ Cs2MnBr4  -5                                             14.5